# Relaxed crystal structures (computed, ±0.05 eV per atom)

### Cu3V2H6O11
Space group P1 (No. 1), 22 atoms in the conventional cell
Cell: a = 5.807 Å, b = 6.036 Å, c = 7.195 Å, α = 93.84 °, β = 92.80 °, γ = 118.42 °
V ×1 at 0.5011 0.9980 0.2538
V ×1 at 0.5152 0.0036 0.7471
Cu ×1 at 0.0076 0.0013 0.0017
Cu ×1 at 0.5074 0.5004 0.0014
Cu ×1 at 0.0080 0.5019 0.9977
H ×1 at 0.0876 0.4163 0.4703
H ×1 at 0.6665 0.5838 0.5199
H ×1 at 0.1559 0.3007 0.7441
H ×1 at 0.8694 0.6961 0.2566
H ×1 at 0.2211 0.2611 0.4140
H ×1 at 0.9593 0.7288 0.5904
O ×1 at 0.1582 0.3112 0.8817
O ×1 at 0.8579 0.6893 0.1186
O ×1 at 0.3564 0.6872 0.1473
O ×1 at 0.6574 0.3148 0.8523
O ×1 at 0.3261 0.1435 0.1827
O ×1 at 0.8046 0.1586 0.1957
O ×1 at 0.6846 0.8600 0.8257
O ×1 at 0.2053 0.8433 0.7995
O ×1 at 0.2124 0.3662 0.5187
O ×1 at 0.8397 0.6335 0.4802
O ×1 at 0.5081 0.0003 0.5005
Volume 220.4 Å³ per formula unit, formation energy −31.74 eV per formula unit

---

### Sr2CuH6
Space group I4/mmm (No. 139), 18 atoms in the conventional cell
Cell: a = 3.814 Å, c = 13.599 Å
Sr ×4 at 0.5000 0.5000 0.8555
Cu ×2 at 0.5000 0.5000 0.5000
H ×4 at 0.5000 0.0000 0.7500
H ×4 at 0.5000 0.5000 0.6159
H ×4 at 0.5000 0.0000 0.5000
Volume 98.9 Å³ per formula unit, formation energy −3.30 eV per formula unit

---

### CuZr2H2
Space group I4/mmm (No. 139), 10 atoms in the conventional cell
Cell: a = 3.292 Å, c = 11.388 Å
Zr ×4 at 0.5000 0.5000 0.1394
Cu ×2 at 0.0000 0.0000 0.0000
H ×4 at 0.0000 0.5000 0.2500
Volume 61.7 Å³ per formula unit, formation energy −1.90 eV per formula unit